Crystal structures of Fe10O11 (calculated, machine-learned potential, ±7 meV/atom)

1) P-1, 211.6 Å³ per formula unit, energy above the lowest 0 meV/atom; a = 6.686 Å, b = 6.708 Å, c = 10.498 Å, α = 97.7 °, β = 104.6 °, γ = 107.5 °
   Fe: 6 O at 1.98–2.23 Å
   O: 5 to 6 Fe at 1.98–2.23 Å

2) P-1, 213.6 Å³ per formula unit, energy above the lowest 1 meV/atom; a = 5.293 Å, b = 6.655 Å, c = 6.751 Å, α = 107.4 °, β = 97.4 °, γ = 105.0 °
   Fe: 6 O at 1.99–2.32 Å
   O: 5 to 6 Fe at 1.99–2.32 Å

Relaxed crystal structures (±0.7 kcal/mol per atom)

### Fe3O4
Space group C2/m (No. 12), 28 atoms in the conventional cell
Cell: a = 18.442 Å, b = 2.934 Å, c = 5.425 Å, β = 95.42 °
Fe ×4; neighbours 6 O at 1.82–2.19 Å
Fe ×4; neighbours 6 O at 1.97–2.14 Å
Fe ×4; neighbours 5 O at 1.93–2.20 Å
O ×4; neighbours 5 Fe at 2.04–2.20 Å
O ×4; neighbours 5 Fe at 1.97–2.19 Å
O ×4; neighbours 4 Fe at 1.93–2.10 Å
O ×2; neighbours 4 Fe at 2.02 Å
O ×2; neighbours 2 Fe at 1.82 Å
Volume 73.1 Å³ per formula unit, formation energy −240 kcal/mol

### Fe13O15
Space group P-1 (No. 2), 28 atoms in the conventional cell
Cell: a = 5.152 Å, b = 6.717 Å, c = 8.879 Å, α = 103.41 °, β = 106.61 °, γ = 97.19 °
Fe ×2; neighbours 6 O at 2.06–2.21 Å, 1 Fe at 2.62 Å
Fe ×2; neighbours 6 O at 2.06–2.22 Å
Fe ×2; neighbours 6 O at 2.01–2.17 Å
Fe ×2; neighbours 6 O at 1.94–2.26 Å
Fe ×2; neighbours 6 O at 2.07–2.20 Å
Fe ×1; neighbours 6 O at 2.06–2.19 Å
Fe ×2; neighbours 6 O at 1.99–2.17 Å
O ×2; neighbours 5 Fe at 1.99–2.13 Å
O ×2; neighbours 6 Fe at 2.07–2.26 Å
O ×2; neighbours 5 Fe at 2.06–2.10 Å
O ×2; neighbours 5 Fe at 2.02–2.19 Å
O ×2; neighbours 5 Fe at 2.07–2.14 Å
O ×2; neighbours 6 Fe at 2.02–2.21 Å
O ×2; neighbours 5 Fe at 2.01–2.12 Å
O ×1; neighbours 4 Fe at 1.94–2.06 Å
Volume 280.3 Å³ per formula unit, formation energy −954 kcal/mol

### Fe2O3
Space group P1 (No. 1), 30 atoms in the conventional cell
Cell: a = 5.062 Å, b = 5.234 Å, c = 16.778 Å, α = 81.97 °, β = 84.05 °, γ = 61.49 °
Fe ×1; neighbours 6 O at 1.93–2.09 Å
Fe ×1; neighbours 6 O at 1.94–2.13 Å
Fe ×1; neighbours 5 O at 1.89–2.06 Å
Fe ×1; neighbours 5 O at 1.83–2.06 Å
Fe ×1; neighbours 5 O at 1.84–2.04 Å
Fe ×1; neighbours 5 O at 1.87–2.17 Å
Fe ×1; neighbours 6 O at 1.90–2.36 Å
Fe ×1; neighbours 6 O at 1.90–2.35 Å
Fe ×1; neighbours 3 O at 1.77–1.82 Å
Fe ×1; neighbours 6 O at 1.93–2.51 Å
Fe ×1; neighbours 6 O at 1.96–2.10 Å
Fe ×1; neighbours 4 O at 1.75–1.95 Å
O ×1; neighbours 4 Fe at 1.98–2.01 Å
O ×1; neighbours 4 Fe at 1.93–2.51 Å
O ×1; neighbours 4 Fe at 1.90–2.08 Å
O ×1; neighbours 4 Fe at 1.93–2.36 Å
O ×1; neighbours 4 Fe at 1.94–2.18 Å
O ×1; neighbours 3 Fe at 1.90–1.96 Å
O ×1; neighbours 4 Fe at 1.95–2.06 Å
O ×1; neighbours 3 Fe at 1.91–2.00 Å
O ×1; neighbours 4 Fe at 1.94–2.07 Å
O ×1; neighbours 3 Fe at 1.82–1.99 Å
O ×1; neighbours 2 Fe at 1.75–1.79 Å
O ×1; neighbours 2 Fe at 1.77–1.83 Å
O ×1; neighbours 4 Fe at 1.89–2.35 Å
O ×1; neighbours 4 Fe at 1.91–2.08 Å
O ×1; neighbours 4 Fe at 1.93–2.13 Å
O ×1; neighbours 4 Fe at 1.95–2.07 Å
O ×1; neighbours 3 Fe at 1.84–1.98 Å
O ×1; neighbours 3 Fe at 1.87–1.93 Å
Volume 64.4 Å³ per formula unit, formation energy −173 kcal/mol

### FeO2
Space group P4_2/mnm (No. 136), 6 atoms in the conventional cell
Cell: a = 4.587 Å, c = 2.789 Å
Fe ×2; neighbours 6 O at 1.85–2.03 Å
O ×4; neighbours 3 Fe at 1.85–2.03 Å
Volume 29.3 Å³ per formula unit, formation energy −88 kcal/mol
Same arrangement of atoms: ScI2, ScS2, CaBr2, HoBr2

### Fe2O3
Space group I4/mmm (No. 139), 10 atoms in the conventional cell
Cell: a = 3.709 Å, c = 10.089 Å
Fe ×4; neighbours 5 O at 1.77–2.00 Å
O ×2; neighbours 2 Fe at 1.77 Å
O ×4; neighbours 4 Fe at 2.00 Å
Volume 69.4 Å³ per formula unit, formation energy −184 kcal/mol

### Fe15O16
Space group C2 (No. 5), 62 atoms in the conventional cell
Cell: a = 8.716 Å, b = 8.710 Å, c = 8.489 Å, β = 90.69 °
Fe ×4; neighbours 5 O at 1.98–2.36 Å, 1 Fe at 2.55 Å
Fe ×2; neighbours 4 O at 1.91–2.21 Å, 2 Fe at 2.55 Å
Fe ×4; neighbours 6 O at 2.04–2.24 Å
Fe ×4; neighbours 6 O at 1.99–2.06 Å
Fe ×4; neighbours 6 O at 2.04–2.35 Å
Fe ×4; neighbours 6 O at 2.04–2.22 Å
Fe ×4; neighbours 6 O at 2.01–2.39 Å
Fe ×4; neighbours 6 O at 2.06–2.23 Å
O ×4; neighbours 6 Fe at 2.04–2.36 Å
O ×4; neighbours 6 Fe at 2.01–2.39 Å
O ×4; neighbours 4 Fe at 1.91–2.06 Å
O ×4; neighbours 6 Fe at 2.04–2.21 Å
O ×4; neighbours 6 Fe at 1.98–2.23 Å
O ×4; neighbours 5 Fe at 2.02–2.24 Å
O ×4; neighbours 5 Fe at 2.01–2.22 Å
O ×4; neighbours 5 Fe at 2.01–2.22 Å
Volume 322.2 Å³ per formula unit, formation energy −993 kcal/mol

### Fe43O64
Space group C2 (No. 5), 214 atoms in the conventional cell
Cell: a = 11.735 Å, b = 11.806 Å, c = 16.628 Å, β = 90.26 °
Fe ×4; neighbours 4 O at 1.84–1.90 Å
Fe ×4; neighbours 4 O at 1.84–1.92 Å
Fe ×4; neighbours 6 O at 1.95–2.09 Å
Fe ×4; neighbours 6 O at 1.93–2.13 Å
Fe ×4; neighbours 6 O at 1.93–2.15 Å
Fe ×4; neighbours 6 O at 1.91–2.12 Å
Fe ×2; neighbours 6 O at 2.09–2.11 Å
Fe ×4; neighbours 6 O at 1.92–2.08 Å
Fe ×4; neighbours 6 O at 1.94–2.13 Å
Fe ×4; neighbours 4 O at 1.84–1.93 Å
Fe ×4; neighbours 4 O at 1.84–1.93 Å
Fe ×4; neighbours 4 O at 1.85–1.90 Å
Fe ×4; neighbours 4 O at 1.84–1.92 Å
Fe ×4; neighbours 6 O at 1.92–2.10 Å
Fe ×4; neighbours 6 O at 1.91–2.13 Å
Fe ×4; neighbours 6 O at 1.91–2.14 Å
Fe ×4; neighbours 6 O at 1.89–2.12 Å
Fe ×4; neighbours 4 O at 1.84–1.94 Å
Fe ×4; neighbours 4 O at 1.83–1.94 Å
Fe ×4; neighbours 6 O at 1.99–2.03 Å
Fe ×2; neighbours 6 O at 1.93–2.09 Å
Fe ×2; neighbours 6 O at 1.98–2.02 Å
Fe ×4; neighbours 6 O at 1.92–2.17 Å
O ×4; neighbours 4 Fe at 1.93–2.06 Å
O ×4; neighbours 4 Fe at 1.89–2.12 Å
O ×4; neighbours 4 Fe at 1.89–2.11 Å
O ×4; neighbours 3 Fe at 1.85–1.94 Å
O ×4; neighbours 3 Fe at 1.84–1.97 Å
O ×4; neighbours 3 Fe at 1.86–1.98 Å
O ×4; neighbours 4 Fe at 1.90–2.10 Å
O ×4; neighbours 3 Fe at 1.84–2.01 Å
O ×4; neighbours 3 Fe at 1.85–1.95 Å
O ×4; neighbours 4 Fe at 1.92–2.13 Å
O ×4; neighbours 4 Fe at 1.89–2.10 Å
O ×4; neighbours 3 Fe at 1.84–1.96 Å
O ×4; neighbours 4 Fe at 1.90–2.14 Å
O ×4; neighbours 4 Fe at 1.89–2.12 Å
O ×4; neighbours 4 Fe at 1.90–2.09 Å
O ×4; neighbours 4 Fe at 1.91–2.13 Å
O ×4; neighbours 3 Fe at 1.84–1.96 Å
O ×4; neighbours 3 Fe at 1.86–2.01 Å
O ×4; neighbours 3 Fe at 1.84–2.01 Å
O ×4; neighbours 4 Fe at 1.93–2.12 Å
O ×4; neighbours 3 Fe at 1.85–2.00 Å
O ×4; neighbours 3 Fe at 1.85–1.94 Å
O ×4; neighbours 4 Fe at 1.90–2.09 Å
O ×4; neighbours 4 Fe at 1.91–2.12 Å
O ×4; neighbours 3 Fe at 1.84–1.95 Å
O ×4; neighbours 4 Fe at 1.92–2.13 Å
O ×4; neighbours 3 Fe at 1.84–2.02 Å
O ×4; neighbours 4 Fe at 1.94–2.03 Å
O ×4; neighbours 3 Fe at 1.83–2.00 Å
O ×4; neighbours 4 Fe at 1.94–2.15 Å
O ×4; neighbours 3 Fe at 1.85–1.96 Å
O ×4; neighbours 4 Fe at 1.91–2.17 Å
Volume 1151.9 Å³ per formula unit, formation energy −4139 kcal/mol

### FeO2
Space group C2/m (No. 12), 6 atoms in the conventional cell
Cell: a = 5.361 Å, b = 2.765 Å, c = 4.382 Å, β = 92.82 °
Fe ×2; neighbours 6 O at 1.85–2.14 Å
O ×4; neighbours 3 Fe at 1.85–2.14 Å
Volume 32.4 Å³ per formula unit, formation energy −78 kcal/mol